Crystal structures (computed, ±0.05 eV/atom)

### CuSe2Cl
Space group P2_1/c (No. 14), 16 atoms in the conventional cell
Cell: a = 7.674 Å, b = 4.657 Å, c = 11.390 Å, β = 116.31 °
Cu ×4; neighbours 2 Cl at 2.30 Å, 2 Se at 2.39 Å
Se ×4; neighbours 2 Se at 2.33–2.42 Å, 1 Cu at 2.40 Å
Se ×4; neighbours 2 Se at 2.33–2.42 Å, 1 Cu at 2.39 Å
Cl ×4; neighbours 2 Cu at 2.30 Å
Volume 91.2 Å³ per formula unit, formation energy −0.394 eV/atom

### KScB4H16
Space group P1 (No. 1), 88 atoms in the conventional cell
Cell: a = 8.570 Å, b = 9.873 Å, c = 10.020 Å, α = 89.93 °, β = 89.78 °, γ = 86.12 °
K: neighbours 14 to 16 H at 2.65–3.49 Å, 6 to 7 B at 3.18–3.58 Å
Sc: neighbours 12 H at 2.11–2.26 Å, 4 B at 2.29–2.32 Å
B: neighbours 4 H at 1.19–1.24 Å, 1 Sc at 2.29–2.32 Å, 1 to 2 K at 3.18–3.58 Å
H: neighbours 1 B at 1.19–1.24 Å, 0 to 1 Sc at 2.11–2.26 Å, 0 to 2 K at 2.65–3.49 Å
Volume 211.5 Å³ per formula unit, formation energy −0.306 eV/atom

### Pb
Space group Fd-3m (No. 227), 8 atoms in the conventional cell
Cell: a = 6.817 Å
Pb ×8; neighbours 4 Pb at 2.95 Å
Volume 39.6 Å³ per formula unit, formation energy 0.281 eV/atom
Same arrangement of atoms: Sn, Si, Ge

### CoPtN5Br4Cl
Space group P1 (No. 1), 48 atoms in the conventional cell
Cell: a = 6.996 Å, b = 9.442 Å, c = 17.645 Å, α = 104.13 °, β = 93.10 °, γ = 90.26 °
Co ×1; neighbours 3 N at 1.64–1.74 Å, 1 Cl at 2.50 Å, 2 Br at 3.04 Å
Co ×1; neighbours 3 N at 1.64–1.74 Å, 1 Cl at 2.50 Å, 2 Br at 3.05 Å
Co ×1; neighbours 3 N at 1.64–1.74 Å, 1 Cl at 2.74 Å, 2 Br at 3.03 Å
Co ×1; neighbours 3 N at 1.64–1.74 Å, 1 Cl at 2.56 Å, 2 Br at 3.03 Å
Pt ×1; neighbours 1 N at 1.86 Å, 3 Br at 2.42–2.44 Å
Pt ×1; neighbours 1 N at 1.86 Å, 3 Br at 2.42–2.44 Å
Pt ×1; neighbours 1 N at 1.86 Å, 3 Br at 2.42–2.45 Å
Pt ×1; neighbours 1 N at 1.86 Å, 3 Br at 2.42–2.45 Å
Br ×1; neighbours 1 Cl at 2.15 Å
Br ×1; neighbours 1 Cl at 2.15 Å
Br ×1; neighbours 1 Cl at 2.14 Å
Br ×1; neighbours 1 Cl at 2.15 Å
Br ×1; neighbours 1 N at 1.88 Å, 1 Pt at 2.44 Å, 1 Co at 3.04 Å
Br ×1; neighbours 1 N at 1.88 Å, 1 Pt at 2.45 Å, 1 Co at 3.05 Å
Br ×1; neighbours 1 N at 1.88 Å, 1 Pt at 2.44 Å, 1 Co at 3.03 Å
Br ×1; neighbours 1 N at 1.88 Å, 1 Pt at 2.44 Å, 1 Co at 3.05 Å
Br ×1; neighbours 1 N at 1.88 Å, 1 Pt at 2.44 Å, 1 Co at 3.03 Å
Br ×1; neighbours 1 N at 1.88 Å, 1 Pt at 2.45 Å, 1 Co at 3.04 Å
Br ×1; neighbours 1 N at 1.87 Å, 1 Pt at 2.44 Å, 1 Co at 3.04 Å
Br ×1; neighbours 1 N at 1.86 Å, 1 Pt at 2.43 Å, 1 Co at 3.04 Å
Br ×1; neighbours 1 Pt at 2.42 Å
Br ×1; neighbours 1 Pt at 2.42 Å
Br ×1; neighbours 1 Pt at 2.42 Å
Br ×1; neighbours 1 Pt at 2.42 Å
N ×1; neighbours 1 Co at 1.74 Å, 1 Br at 1.88 Å
N ×1; neighbours 1 Co at 1.74 Å, 1 Br at 1.88 Å
N ×1; neighbours 1 Co at 1.74 Å, 1 Br at 1.88 Å
N ×1; neighbours 1 Co at 1.74 Å, 1 Br at 1.88 Å
N ×1; neighbours 1 Co at 1.74 Å, 1 Br at 1.88 Å
N ×1; neighbours 1 Co at 1.74 Å, 1 Br at 1.88 Å
N ×1; neighbours 1 Co at 1.74 Å, 1 Br at 1.87 Å
N ×1; neighbours 1 Co at 1.73 Å, 1 Br at 1.86 Å
N ×1; neighbours 1 N at 1.10 Å
N ×1; neighbours 1 N at 1.10 Å
N ×1; neighbours 1 N at 1.10 Å
N ×1; neighbours 1 N at 1.10 Å
N ×1; neighbours 1 N at 1.10 Å
N ×1; neighbours 1 N at 1.10 Å
N ×1; neighbours 1 N at 1.10 Å
N ×1; neighbours 1 N at 1.10 Å
N ×1; neighbours 1 Co at 1.64 Å, 1 Pt at 1.86 Å
N ×1; neighbours 1 Co at 1.64 Å, 1 Pt at 1.86 Å
N ×1; neighbours 1 Co at 1.64 Å, 1 Pt at 1.86 Å
N ×1; neighbours 1 Co at 1.64 Å, 1 Pt at 1.86 Å
Cl ×1; neighbours 1 Br at 2.15 Å, 1 Co at 2.56 Å
Cl ×1; neighbours 1 Br at 2.14 Å, 1 Co at 2.74 Å
Cl ×1; neighbours 1 Br at 2.15 Å, 1 Co at 2.50 Å
Cl ×1; neighbours 1 Br at 2.15 Å, 1 Co at 2.50 Å
Volume 282.1 Å³ per formula unit, formation energy 0.702 eV/atom

### K3Mo2BrO7
Space group P6_3/mmc (No. 194), 26 atoms in the conventional cell
Cell: a = 5.929 Å, c = 15.560 Å
K ×4; neighbours 9 O at 2.75–3.06 Å, 1 Br at 3.23 Å
K ×2; neighbours 9 O at 3.06–3.42 Å, 3 Br at 3.42 Å
Mo ×4; neighbours 4 O at 1.74–1.87 Å
Br ×2; neighbours 5 K at 3.23–3.42 Å
O ×12; neighbours 1 Mo at 1.74 Å, 4 K at 2.75–3.06 Å
O ×2; neighbours 2 Mo at 1.87 Å, 3 K at 3.42 Å
Volume 236.9 Å³ per formula unit, formation energy −2.129 eV/atom
Same arrangement of atoms: Cs3Mo2BrO7

### Ca3Cu2Cl2O4
Space group I4/mmm (No. 139), 22 atoms in the conventional cell
Cell: a = 3.841 Å, c = 21.172 Å
Ca ×2; neighbours 8 O at 2.49 Å
Ca ×4; neighbours 4 O at 2.46 Å, 5 Cl at 2.95–3.17 Å
Cu ×4; neighbours 4 O at 1.92 Å, 1 Cl at 2.74 Å
Cl ×4; neighbours 1 Cu at 2.74 Å, 5 Ca at 2.95–3.17 Å
O ×8; neighbours 2 Cu at 1.92 Å, 4 Ca at 2.46–2.49 Å
Volume 156.2 Å³ per formula unit, formation energy −2.263 eV/atom
Same arrangement of atoms: Sr3Fe2Cl2O4, Sr3Co2Cl2O4

* * *

Crystal structures (±3 kJ/mol per atom)

V3Se2ClO8
Space group P1 (No. 1), 28 atoms in the conventional cell
Cell: a = 6.290 Å, b = 7.125 Å, c = 9.287 Å, α = 97.03 °, β = 93.81 °, γ = 91.13 °
V ×1 at 0.9802 0.4915 0.0003; neighbours 4 O at 1.91–2.04 Å, 2 Cl at 2.45–2.66 Å
V ×1 at 0.0117 0.5063 0.4791; neighbours 4 O at 1.90–1.99 Å, 2 Cl at 2.51–2.61 Å
V ×1 at 0.9440 0.9885 0.9886; neighbours 6 O at 1.93–2.15 Å, 2 V at 2.63–2.67 Å
V ×1 at 0.9535 0.7548 0.7421; neighbours 4 O at 1.85–2.14 Å, 1 Cl at 2.40 Å, 1 V at 2.67 Å
V ×1 at 0.0801 0.2000 0.2299; neighbours 5 O at 1.90–2.24 Å, 1 Cl at 2.50 Å, 1 V at 2.63 Å
V ×1 at 0.0260 0.0320 0.5455; neighbours 5 O at 1.93–2.19 Å
Se ×1 at 0.6687 0.8231 0.1501; neighbours 3 O at 1.67–1.77 Å
Se ×1 at 0.3037 0.1536 0.8776; neighbours 3 O at 1.65–1.86 Å
Se ×1 at 0.5822 0.7752 0.5123; neighbours 3 O at 1.70–1.71 Å
Se ×1 at 0.4551 0.2652 0.4888; neighbours 3 O at 1.70–1.73 Å
Cl ×1 at 0.8589 0.4237 0.7188; neighbours 3 V at 2.40–2.66 Å
Cl ×1 at 0.1672 0.5453 0.2424; neighbours 3 V at 2.45–2.51 Å
O ×1 at 0.9071 0.2535 0.0617; neighbours 3 V at 1.91–1.95 Å
O ×1 at 0.2487 0.0729 0.0376; neighbours 1 Se at 1.71 Å, 2 V at 2.00–2.24 Å
O ×1 at 0.6584 0.7932 0.6923; neighbours 1 Se at 1.70 Å, 1 V at 1.92 Å
O ×1 at 0.7262 0.6001 0.0934; neighbours 1 Se at 1.67 Å, 1 V at 1.99 Å
O ×1 at 0.3161 0.4631 0.5328; neighbours 1 Se at 1.70 Å, 1 V at 1.99 Å
O ×1 at 0.3200 0.1161 0.5871; neighbours 1 Se at 1.73 Å, 1 V at 1.93 Å
O ×1 at 0.0416 0.7336 0.9336; neighbours 3 V at 1.85–1.95 Å
O ×1 at 0.9250 0.9301 0.1949; neighbours 1 Se at 1.77 Å, 2 V at 2.02–2.12 Å
O ×1 at 0.7330 0.9627 0.4729; neighbours 1 Se at 1.71 Å, 1 V at 1.95 Å
O ×1 at 0.0519 0.0467 0.7835; neighbours 1 Se at 1.86 Å, 3 V at 2.14–2.19 Å
O ×1 at 0.9778 0.2419 0.4186; neighbours 3 V at 1.90–2.03 Å
O ×1 at 0.0818 0.7706 0.5695; neighbours 3 V at 1.86–1.99 Å
O ×1 at 0.2431 0.3788 0.9095; neighbours 1 Se at 1.65 Å, 1 V at 2.04 Å
O ×1 at 0.7241 0.5947 0.4313; neighbours 1 Se at 1.71 Å, 1 V at 1.97 Å
O ×1 at 0.6477 0.9131 0.9871; neighbours 1 Se at 1.71 Å, 1 V at 1.93 Å
O ×1 at 0.3662 0.1696 0.3186; neighbours 1 Se at 1.70 Å, 1 V at 1.96 Å
Volume 206.0 Å³ per formula unit, formation energy -2165 kJ/mol

Y3Se2ClO8
Space group Pnma (No. 62), 56 atoms in the conventional cell
Cell: a = 5.436 Å, b = 14.615 Å, c = 10.937 Å
Y ×4 at 0.0536 0.2500 0.6459; neighbours 6 O at 2.24–2.33 Å, 3 Cl at 2.93–3.64 Å
Y ×8 at 0.0624 0.4314 0.8583; neighbours 7 O at 2.18–3.19 Å, 1 Cl at 2.96 Å
Se ×8 at 0.0815 0.8930 0.6238; neighbours 3 O at 1.67–1.72 Å
Cl ×4 at 0.0770 0.2500 0.9788; neighbours 5 Y at 2.93–3.64 Å
O ×8 at 0.0845 0.3647 0.4985; neighbours 1 Se at 1.67 Å, 2 Y at 2.33–3.19 Å
O ×8 at 0.4133 0.9788 0.8112; neighbours 1 Se at 1.71 Å, 2 Y at 2.37–2.41 Å
O ×8 at 0.3163 0.9539 0.5578; neighbours 1 Se at 1.72 Å, 2 Y at 2.30–2.33 Å
O ×8 at 0.3046 0.3466 0.7448; neighbours 4 Y at 2.18–2.29 Å
Volume 217.2 Å³ per formula unit, formation energy -3646 kJ/mol